Crystal structure (calculated, machine-learned potential, ±0.03 eV/atom)

### AgCd2InS4
Space group Cm (No. 8), 16 atoms in the conventional cell
Cell: a = 15.005 Å, b = 4.088 Å, c = 7.151 Å, β = 117.22 °
Cd ×2 at 0.4955 0.0000 0.8284; neighbours 4 S at 2.47–2.57 Å
Cd ×2 at 0.0053 0.0000 0.3520; neighbours 4 S at 2.47–2.56 Å
In ×2 at 0.2542 0.5000 0.4010; neighbours 4 S at 2.41–2.51 Å
Ag ×2 at 0.2458 0.0000 0.9243; neighbours 4 S at 2.50–2.61 Å
S ×2 at 0.0583 0.0000 0.7338; neighbours 3 Cd at 2.47 Å, 1 Ag at 2.50 Å
S ×2 at 0.0677 0.5000 0.2308; neighbours 1 In at 2.49 Å, 3 Cd at 2.56 Å
S ×2 at 0.3184 0.5000 0.1482; neighbours 1 In at 2.41 Å, 1 Cd at 2.50 Å, 2 Ag at 2.52 Å
S ×2 at 0.3027 0.0000 0.6296; neighbours 2 In at 2.51 Å, 1 Cd at 2.57 Å, 1 Ag at 2.61 Å
Volume 195.1 Å³ per formula unit, formation energy −0.654 eV/atom